# Polymorphs of BaP2O8 (computed, from a machine-learned potential, ±1.7 kcal/mol)

A) P-1, 165.3 Å³ per formula unit, relative energy 29.9 kcal/mol
   Ba: 10 to 11 O at 2.62–3.61 Å
   P: 4 O at 1.47–1.62 Å
   O: 0 to 2 P at 1.47–1.62 Å, 0 to 3 Ba at 2.62–3.61 Å, 0 to 2 O at 1.21–1.27 Å
B) P1, 165.5 Å³ per formula unit, relative energy 0.0 kcal/mol
   Ba: 9 to 11 O at 2.59–3.60 Å
   P: 4 O at 1.47–1.62 Å
   O: 0 to 2 P at 1.47–1.62 Å, 0 to 3 Ba at 2.59–3.60 Å, 0 to 1 O at 1.20 Å
C) C2/c, 161.4 Å³ per formula unit, relative energy 109.5 kcal/mol
   Ba: 12 O at 2.81–3.13 Å
   P: 4 O at 1.52–1.53 Å
   O: 1 P at 1.52–1.53 Å, 1 to 2 Ba at 2.81–3.13 Å